Bond lengths by coordination number (computed, machine-learned potential)

bond  neighbours  average length, median (Å)  average length, middle 80% (Å)  crystals  example
Pu–S  8           2.93                        2.80–2.94                       6         CsPuP2S7